## Crystal structures (computed, from a machine-learned potential, ±0.05 eV/atom)

Ti3Sb
Space group I4/mcm (No. 140), 32 atoms in the conventional cell
Cell: a = 10.511 Å, c = 5.250 Å
Ti ×16 at 0.7183 0.5770 0.0000; neighbours 11 Ti at 2.76–3.44 Å, 4 Sb at 2.80–3.04 Å
Ti ×4 at 0.0000 0.0000 0.2500; neighbours 10 Ti at 2.63–2.76 Å
Ti ×4 at 0.0000 0.5000 0.7500; neighbours 10 Ti at 2.63–3.34 Å, 4 Sb at 2.75 Å
Sb ×8 at 0.1622 0.3378 0.5000; neighbours 10 Ti at 2.75–3.04 Å
Volume 72.5 Å³ per formula unit, formation energy -0.376 eV/atom

---

TiSb3
Space group Imm2 (No. 44), 8 atoms in the conventional cell
Cell: a = 3.526 Å, b = 8.893 Å, c = 5.957 Å
Ti ×2 at 0.5000 0.5000 0.6741; neighbours 8 Sb at 2.74–3.04 Å, 2 Ti at 3.53 Å
Sb ×4 at 0.5000 0.8064 0.9003; neighbours 3 Sb at 2.82–3.33 Å, 3 Ti at 2.96–3.04 Å
Sb ×2 at 0.0000 0.5000 0.0256; neighbours 2 Ti at 2.74 Å, 6 Sb at 2.82–3.33 Å
Volume 93.4 Å³ per formula unit, formation energy -0.211 eV/atom

---

TlSb
Space group F-43m (No. 216), 8 atoms in the conventional cell
Cell: a = 6.551 Å
Tl ×4 at 0.0000 0.0000 0.5000; neighbours 4 Sb at 2.84 Å
Sb ×4 at 0.2500 0.2500 0.2500; neighbours 4 Tl at 2.84 Å
Volume 70.3 Å³ per formula unit, formation energy 0.136 eV/atom

---

TmSb3
Space group P6_3/mmc (No. 194), 8 atoms in the conventional cell
Cell: a = 6.442 Å, c = 5.739 Å
Tm ×2 at 0.6667 0.3333 0.2500; neighbours 12 Sb at 3.22–3.37 Å, 6 Tm at 4.70 Å
Sb ×6 at 0.3496 0.1748 0.7500; neighbours 2 Sb at 3.06 Å, 4 Tm at 3.22–3.37 Å
Volume 103.1 Å³ per formula unit, formation energy -0.433 eV/atom